Relaxed crystal structures (computed, from a machine-learned potential, ±1.2 kcal/mol per atom)

Li2MgSi
Space group P-43m (No. 215), 16 atoms in the conventional cell
Cell: a = 6.332 Å
Li ×1 at 0.5000 0.5000 0.5000
Li ×3 at 0.5000 0.5000 0.0000
Li ×4 at 0.2737 0.2737 0.7263
Mg ×1 at 0.0000 0.0000 0.0000
Mg ×3 at 0.0000 0.0000 0.5000
Si ×4 at 0.7471 0.7471 0.2529
Volume 63.5 Å³ per formula unit, formation energy −25 kcal/mol

LiCoPO4
Space group Cmcm (No. 63), 28 atoms in the conventional cell
Cell: a = 5.416 Å, b = 8.139 Å, c = 6.136 Å
Li ×4 at 0.0000 0.1699 0.2500
Co ×4 at 0.0000 0.5000 0.0000
P ×4 at 0.0000 0.1483 0.7500
O ×8 at 0.0000 0.7468 0.0453
O ×8 at 0.7717 0.0316 0.7500
Volume 67.6 Å³ per formula unit, formation energy −374 kcal/mol

Hf2Ga
Space group I4/mcm (No. 140), 12 atoms in the conventional cell
Cell: a = 6.669 Å, c = 5.288 Å
Hf ×8 at 0.6539 0.1539 0.5000
Ga ×4 at 0.0000 0.0000 0.2500
Volume 58.8 Å³ per formula unit, formation energy −33 kcal/mol
Same arrangement of atoms: Th2Cu, Hf2Si, Ca2Mg, Ta2Si

Li4V3P8O29
Space group C2 (No. 5), 176 atoms in the conventional cell
Cell: a = 16.353 Å, b = 9.598 Å, c = 14.113 Å, β = 94.57 °
Li ×4 at 0.3920 0.7220 0.1837
Li ×4 at 0.0241 0.0162 0.2287
Li ×4 at 0.4497 0.2214 0.1986
Li ×4 at 0.3819 0.2650 0.6926
V ×4 at 0.7224 0.7347 0.0023
V ×4 at 0.2767 0.2586 0.4714
V ×2 at 0.5000 0.9124 0.5000
V ×2 at 0.5000 0.0699 0.0000
P ×4 at 0.3723 0.6965 0.3991
P ×4 at 0.4542 0.7755 0.9064
P ×4 at 0.1362 0.9503 0.9226
P ×4 at 0.3403 0.0225 0.1118
P ×4 at 0.3434 0.0012 0.6121
P ×4 at 0.1335 0.0336 0.4267
P ×4 at 0.4547 0.2127 0.4068
P ×4 at 0.3864 0.3063 0.8975
O ×4 at 0.9350 0.0621 0.6434
O ×4 at 0.3633 0.7616 0.9139
O ×4 at 0.5116 0.7060 0.1753
O ×4 at 0.4497 0.7879 0.4218
O ×4 at 0.3005 0.7761 0.4366
O ×4 at 0.3360 0.8660 0.0941
O ×4 at 0.2183 0.8710 0.9287
O ×4 at 0.6131 0.3777 0.1961
O ×4 at 0.1632 0.8836 0.4299
O ×4 at 0.4132 0.9119 0.5769
O ×4 at 0.4763 0.9333 0.9115
O ×4 at 0.2651 0.9089 0.5950
O ×4 at 0.3685 0.0687 0.2087
O ×4 at 0.3569 0.0621 0.7074
O ×4 at 0.2563 0.0862 0.0727
O ×4 at 0.4502 0.0569 0.4250
O ×4 at 0.3999 0.0870 0.0417
O ×4 at 0.1529 0.1057 0.9213
O ×4 at 0.1126 0.0659 0.5326
O ×4 at 0.6371 0.6537 0.7003
O ×4 at 0.2094 0.1345 0.4125
O ×4 at 0.3311 0.1216 0.5379
O ×4 at 0.3068 0.2320 0.9152
O ×4 at 0.4614 0.2063 0.9081
O ×2 at 0.5000 0.7116 0.0000
O ×4 at 0.5007 0.2534 0.6758
O ×4 at 0.3660 0.2709 0.4001
O ×4 at 0.4229 0.4065 0.1570
O ×4 at 0.9028 0.9205 0.9785
O ×2 at 0.5000 0.2811 0.5000
Volume 552.0 Å³ per formula unit, formation energy −2457 kcal/mol

NiH2N4S4
Space group Pbca (No. 61), 88 atoms in the conventional cell
Cell: a = 8.290 Å, b = 12.365 Å, c = 12.817 Å
Ni ×8 at 0.5241 0.0699 0.3751
H ×8 at 0.7985 0.9633 0.3841
H ×8 at 0.5411 0.8605 0.3580
S ×8 at 0.5851 0.2384 0.3723
S ×8 at 0.2748 0.1103 0.3893
S ×8 at 0.8782 0.1303 0.3746
S ×8 at 0.2800 0.8893 0.3628
N ×8 at 0.7460 0.0375 0.3767
N ×8 at 0.7870 0.2394 0.3727
N ×8 at 0.4638 0.9251 0.3614
N ×8 at 0.1776 0.9929 0.3768
Volume 164.2 Å³ per formula unit, formation energy 57 kcal/mol

Mg5Si6
Space group Cm (No. 8), 44 atoms in the conventional cell
Cell: a = 30.920 Å, b = 3.629 Å, c = 7.403 Å, β = 94.52 °
Mg ×2 at 0.7074 0.5000 0.0012
Mg ×2 at 0.9255 0.5000 0.6199
Mg ×2 at 0.9728 0.0000 0.9464
Mg ×2 at 0.8268 0.5000 0.1408
Mg ×2 at 0.7532 0.0000 0.3326
Mg ×2 at 0.5246 0.0000 0.6927
Mg ×2 at 0.9911 0.0000 0.3706
Mg ×2 at 0.8479 0.0000 0.8024
Mg ×2 at 0.6933 0.0000 0.6397
Mg ×2 at 0.6306 0.0000 0.1172
Si ×2 at 0.6345 0.5000 0.7915
Si ×2 at 0.6832 0.5000 0.3319
Si ×2 at 0.9100 0.0000 0.1962
Si ×2 at 0.9032 0.5000 0.9853
Si ×2 at 0.5671 0.5000 0.9260
Si ×2 at 0.7649 0.5000 0.7285
Si ×2 at 0.8154 0.5000 0.4967
Si ×2 at 0.5692 0.0000 0.4031
Si ×2 at 0.6168 0.5000 0.4720
Si ×2 at 0.8650 0.0000 0.4509
Si ×2 at 0.7713 0.0000 0.9547
Si ×2 at 0.5390 0.0000 0.0962
Volume 207.0 Å³ per formula unit, formation energy 21 kcal/mol